# Lowest-energy products of mixtures of solids, 0 K (calculated)

2 LuF3 + 3 Sm ⟶ 2 Lu + 3 SmF2
Formation energies (eV): LuF3 -17.445; Sm 0.000; Lu 0.000; SmF2 -12.239.
ΔE = 2×(0.000) + 3×(-12.239) − 2×(-17.445) − 3×(0.000) ≈ -1.83 ± 0.2 eV

NbF5 + Ag: no products of lower energy found

Rb2O + Lu2O3 ⟶ 2 RbLuO2
Formation energies (eV): Rb2O -3.358; Lu2O3 -19.872; RbLuO2 -12.203.
ΔE = 2×(-12.203) − 1×(-3.358) − 1×(-19.872) ≈ -1.18 ± 0.13 eV

HfS2 + Ir: no products of lower energy found
UF6 + LiF: no products of lower energy found

CuO + 2 Na -> Cu + Na2O   -2.68 ± 0.08 eV
Tc2O7 + Au: no products of lower energy found
Sc2Te3 + PdTe: no products of lower energy found
CuTe + Lu2Te3: no products of lower energy found
V2O5 + 2 Cu -> Cu2O + 2 VO2   -0.53 ± 0.18 eV
RuCl3 + CrCl3: no products of lower energy found
BaBr2 + Gd: no products of lower energy found
Pr2O3 + W: no products of lower energy found
LiCl + Rb -> Li + RbCl   -0.27 ± 0.06 eV
3 NiI2 + 2 Ti -> 3 Ni + 2 TiI3   -4.43 ± 0.2 eV